Crystal structures (calculated, machine-learned potential, ±0.05 eV/atom)

MgZrIr2
Space group Fm-3m (No. 225), 16 atoms in the conventional cell
Cell: a = 6.355 Å
Mg ×4; neighbours 8 Ir at 2.75 Å, 6 Zr at 3.18 Å
Zr ×4; neighbours 8 Ir at 2.75 Å, 6 Mg at 3.18 Å
Ir ×8; neighbours 4 Zr at 2.75 Å, 4 Mg at 2.75 Å, 6 Ir at 3.18 Å
Volume 64.2 Å³ per formula unit, formation energy -0.738 eV/atom

TmH18B3C2S
Space group P2_1/c (No. 14), 100 atoms in the conventional cell
Cell: a = 5.378 Å, b = 21.371 Å, c = 7.920 Å, β = 100.02 °
Tm ×4; neighbours 11 H at 2.22–2.36 Å, 5 B at 2.42–2.74 Å, 1 S at 2.86 Å
B ×4; neighbours 4 H at 1.22 Å, 2 Tm at 2.71–2.74 Å
B ×4; neighbours 4 H at 1.19–1.24 Å, 1 Tm at 2.42 Å
B ×4; neighbours 4 H at 1.22 Å, 2 Tm at 2.72 Å
H ×4; neighbours 1 B at 1.22 Å, 1 Tm at 2.36 Å
H ×4; neighbours 1 B at 1.22 Å, 1 Tm at 2.26 Å
H ×4; neighbours 1 B at 1.22 Å, 1 Tm at 2.24 Å
H ×4; neighbours 1 B at 1.23 Å, 1 Tm at 2.32 Å
H ×4; neighbours 1 B at 1.19 Å
H ×4; neighbours 1 B at 1.23 Å, 1 Tm at 2.25 Å
H ×4; neighbours 1 B at 1.24 Å, 1 Tm at 2.22 Å
H ×4; neighbours 1 B at 1.23 Å, 1 Tm at 2.26 Å
H ×4; neighbours 1 B at 1.22 Å, 1 Tm at 2.30 Å
H ×4; neighbours 1 B at 1.22 Å, 1 Tm at 2.26 Å
H ×4; neighbours 1 B at 1.22 Å, 1 Tm at 2.32 Å
H ×4; neighbours 1 B at 1.22 Å, 1 Tm at 2.27 Å
H ×4; neighbours 1 C at 1.09 Å
H ×4; neighbours 1 C at 1.09 Å
H ×4; neighbours 1 C at 1.09 Å
H ×4; neighbours 1 C at 1.09 Å
H ×4; neighbours 1 C at 1.09 Å
H ×4; neighbours 1 C at 1.09 Å
C ×4; neighbours 3 H at 1.09 Å, 1 S at 1.80 Å
C ×4; neighbours 3 H at 1.09 Å, 1 S at 1.80 Å
S ×4; neighbours 2 C at 1.80 Å, 1 Tm at 2.86 Å
Volume 224.1 Å³ per formula unit, formation energy -0.264 eV/atom

CeIr2Zn20
Space group Fd-3m (No. 227), 184 atoms in the conventional cell
Cell: a = 14.199 Å
Ce ×8; neighbours 16 Zn at 3.07–3.12 Å
Zn ×16; neighbours 12 Zn at 3.02 Å, 2 Ce at 3.07 Å
Zn ×48; neighbours 2 Ir at 2.52 Å, 10 Zn at 2.66–2.80 Å
Zn ×96; neighbours 10 Zn at 2.62–3.02 Å, 1 Ir at 2.77 Å, 1 Ce at 3.12 Å
Ir ×16; neighbours 12 Zn at 2.52–2.77 Å
Volume 357.8 Å³ per formula unit, formation energy -0.254 eV/atom

Li2Ni4P4O15
Space group C2/c (No. 15), 200 atoms in the conventional cell
Cell: a = 10.123 Å, b = 13.658 Å, c = 17.770 Å, β = 102.27 °
Li ×8; neighbours 2 O at 1.88 Å
Li ×8; neighbours 3 O at 1.96–2.04 Å
Ni ×8; neighbours 6 O at 1.94–2.15 Å
Ni ×8; neighbours 6 O at 1.93–2.15 Å
Ni ×4; neighbours 6 O at 2.02–2.09 Å
Ni ×4; neighbours 4 O at 1.98–2.00 Å
Ni ×4; neighbours 6 O at 2.05–2.07 Å
Ni ×4; neighbours 6 O at 2.01–2.07 Å
P ×8; neighbours 4 O at 1.53 Å
P ×8; neighbours 4 O at 1.47–1.63 Å
P ×8; neighbours 4 O at 1.50–1.58 Å
P ×8; neighbours 4 O at 1.49–1.59 Å
O ×8; neighbours 1 P at 1.54 Å, 2 Ni at 1.94–2.01 Å
O ×8; neighbours 1 P at 1.49 Å, 1 Ni at 2.05 Å
O ×8; neighbours 1 P at 1.53 Å, 2 Ni at 1.98–2.07 Å
O ×8; neighbours 1 P at 1.53 Å, 1 Li at 1.96 Å, 1 Ni at 2.05 Å
O ×8; neighbours 1 P at 1.50 Å, 1 Ni at 1.98 Å
O ×8; neighbours 1 P at 1.47 Å, 1 Ni at 1.93 Å
O ×8; neighbours 1 P at 1.54 Å, 1 Li at 1.89 Å, 1 Ni at 2.00 Å
O ×8; neighbours 1 P at 1.56 Å, 1 Li at 2.04 Å, 2 Ni at 2.06–2.15 Å
O ×8; neighbours 1 P at 1.54 Å, 2 Ni at 2.02–2.09 Å
O ×8; neighbours 1 P at 1.58 Å, 1 Li at 1.88 Å, 2 Ni at 2.11–2.15 Å
O ×8; neighbours 2 P at 1.59–1.63 Å
O ×8; neighbours 1 P at 1.55 Å, 2 Ni at 2.02–2.04 Å
O ×8; neighbours 1 P at 1.52 Å, 2 Ni at 2.07–2.09 Å
O ×8; neighbours 1 P at 1.57 Å, 3 Ni at 2.09–2.13 Å
O ×8; neighbours 1 P at 1.52 Å, 1 Li at 1.99 Å, 1 Ni at 2.07 Å
Volume 300.1 Å³ per formula unit, formation energy -2.173 eV/atom

WTe3O12
Space group P2 (No. 3), 16 atoms in the conventional cell
Cell: a = 4.814 Å, b = 8.362 Å, c = 5.127 Å, β = 92.69 °
Te ×1; neighbours 6 O at 1.90–1.95 Å
Te ×1; neighbours 6 O at 1.90–1.94 Å
Te ×1; neighbours 6 O at 1.90–1.96 Å
W ×1; neighbours 6 O at 1.87–1.95 Å
O ×2; neighbours 1 W at 1.87 Å, 1 Te at 1.90 Å
O ×2; neighbours 2 Te at 1.92–1.95 Å
O ×2; neighbours 1 Te at 1.90 Å, 1 W at 1.95 Å
O ×2; neighbours 2 Te at 1.91–1.96 Å
O ×2; neighbours 1 W at 1.92 Å, 1 Te at 1.94 Å
O ×2; neighbours 2 Te at 1.90–1.91 Å
Volume 206.1 Å³ per formula unit, formation energy -1.213 eV/atom

Sc6Rh7Ga16
Space group Fm-3m (No. 225), 116 atoms in the conventional cell
Cell: a = 12.265 Å
Sc ×24; neighbours 8 Ga at 2.82–2.95 Å, 5 Rh at 3.10–3.55 Å, 4 Sc at 3.65 Å
Ga ×32; neighbours 4 Rh at 2.60–2.68 Å, 6 Ga at 2.76–3.00 Å, 3 Sc at 2.95 Å
Ga ×32; neighbours 3 Rh at 2.51 Å, 3 Ga at 2.76 Å, 3 Sc at 2.82 Å
Rh ×4; neighbours 8 Ga at 2.60 Å, 6 Sc at 3.55 Å
Rh ×24; neighbours 8 Ga at 2.51–2.68 Å, 4 Sc at 3.10 Å
Volume 461.2 Å³ per formula unit, formation energy -0.742 eV/atom

CrTa2N3
Space group Immm (No. 71), 12 atoms in the conventional cell
Cell: a = 2.846 Å, b = 3.631 Å, c = 11.580 Å
Ta ×4; neighbours 7 N at 2.07–2.32 Å, 2 Ta at 2.85 Å, 4 Cr at 2.88 Å
Cr ×2; neighbours 4 N at 1.82–2.00 Å, 8 Ta at 2.88 Å
N ×2; neighbours 2 Cr at 1.82 Å, 4 Ta at 2.23 Å
N ×4; neighbours 1 Cr at 2.00 Å, 5 Ta at 2.07–2.32 Å
Volume 59.8 Å³ per formula unit, formation energy -0.718 eV/atom

LiBi2I2O2
Space group Fmm2 (No. 42), 28 atoms in the conventional cell
Cell: a = 5.917 Å, b = 17.942 Å, c = 5.959 Å
Li ×4; neighbours 4 O at 2.00–2.24 Å, 2 I at 3.10 Å
Bi ×8; neighbours 2 O at 2.26 Å, 4 I at 3.17–3.60 Å
I ×8; neighbours 1 Li at 3.10 Å, 4 Bi at 3.17–3.60 Å
O ×8; neighbours 2 Li at 2.00–2.24 Å, 2 Bi at 2.26 Å
Volume 158.1 Å³ per formula unit, formation energy -0.916 eV/atom

---

Crystal structures (±6 kJ/mol per atom)

NpRu2
Space group Fd-3m (No. 227), 24 atoms in the conventional cell
Cell: a = 7.438 Å
Np ×8; neighbours 12 Ru at 3.08 Å, 4 Np at 3.22 Å
Ru ×16; neighbours 6 Ru at 2.63 Å, 6 Np at 3.08 Å
Volume 51.4 Å³ per formula unit, formation energy -32 kJ/mol

V7O13
Space group P-1 (No. 2), 40 atoms in the conventional cell
Cell: a = 5.439 Å, b = 6.938 Å, c = 11.174 Å, α = 83.43 °, β = 89.76 °, γ = 72.04 °
V ×1; neighbours 6 O at 1.87–1.97 Å
V ×1; neighbours 6 O at 1.93–2.02 Å
V ×2; neighbours 6 O at 1.93–1.98 Å
V ×2; neighbours 6 O at 1.84–2.13 Å
V ×2; neighbours 6 O at 1.71–2.22 Å
V ×2; neighbours 6 O at 1.88–2.07 Å
V ×2; neighbours 6 O at 1.69–2.15 Å, 1 V at 2.79 Å
V ×2; neighbours 6 O at 1.72–2.16 Å, 1 V at 2.79 Å
O ×2; neighbours 3 V at 1.85–1.98 Å
O ×2; neighbours 3 V at 1.87–1.94 Å
O ×2; neighbours 3 V at 1.87–1.97 Å
O ×2; neighbours 3 V at 1.84–1.96 Å
O ×2; neighbours 3 V at 1.71–2.08 Å
O ×2; neighbours 3 V at 1.91–1.98 Å
O ×2; neighbours 3 V at 1.88–1.94 Å
O ×2; neighbours 4 V at 1.96–2.16 Å
O ×2; neighbours 3 V at 1.72–2.22 Å
O ×2; neighbours 4 V at 1.96–2.15 Å
O ×2; neighbours 4 V at 1.98–2.10 Å
O ×2; neighbours 3 V at 1.69–2.13 Å
O ×2; neighbours 3 V at 1.88–1.93 Å
Volume 199.1 Å³ per formula unit, formation energy -4848 kJ/mol

Fe3H3P2O11
Space group Pbcn (No. 60), 76 atoms in the conventional cell
Cell: a = 7.985 Å, b = 9.495 Å, c = 9.652 Å
Fe ×4; neighbours 6 O at 1.93–2.13 Å
Fe ×8; neighbours 6 O at 1.90–2.16 Å
P ×8; neighbours 4 O at 1.51–1.56 Å
H ×4; neighbours 1 O at 0.97 Å
H ×8; neighbours 1 O at 0.98 Å
O ×8; neighbours 1 P at 1.54 Å, 1 Fe at 1.99 Å
O ×8; neighbours 1 P at 1.56 Å, 2 Fe at 2.05–2.09 Å
O ×8; neighbours 1 P at 1.55 Å, 2 Fe at 2.13–2.16 Å
O ×8; neighbours 1 P at 1.51 Å, 1 Fe at 1.93 Å
O ×4; neighbours 1 H at 0.97 Å, 2 Fe at 1.97 Å
O ×8; neighbours 1 H at 0.98 Å, 2 Fe at 1.90–1.95 Å
Volume 182.9 Å³ per formula unit, formation energy -3458 kJ/mol

OsN3Br2O2
Space group P2_1/c (No. 14), 32 atoms in the conventional cell
Cell: a = 6.277 Å, b = 10.346 Å, c = 10.236 Å, β = 97.85 °
Os ×4; neighbours 2 N at 1.70–1.74 Å, 1 O at 1.74 Å, 1 Br at 2.39 Å
Br ×4
Br ×4; neighbours 1 Os at 2.39 Å
N ×4; neighbours 1 O at 1.11 Å
N ×4; neighbours 1 Os at 1.70 Å
N ×4; neighbours 1 Os at 1.74 Å
O ×4; neighbours 1 N at 1.11 Å
O ×4; neighbours 1 Os at 1.74 Å
Volume 164.6 Å³ per formula unit, formation energy 431 kJ/mol